## Cs2NaMnF6 polymorphs (calculated, machine-learned potential, ±1.5 kcal/mol)

A) P-1, 168.3 Å³ per formula unit, energy above the lowest 0.6 kcal/mol
   Cs: 12 F at 3.03–3.46 Å
   Na: 6 F at 2.19–2.38 Å
   Mn: 6 F at 1.86–2.08 Å
   F: 1 Mn at 1.86–2.08 Å, 1 Na at 2.19–2.38 Å, 4 Cs at 3.03–3.46 Å
B) I4/mmm, 162.5 Å³ per formula unit, energy above the lowest 0.0 kcal/mol
   Cs: 12 F at 3.04–3.09 Å
   Na: 6 F at 2.30–2.42 Å
   Mn: 6 F at 1.87–2.11 Å
   F: 1 Mn at 1.87–2.11 Å, 1 Na at 2.30–2.42 Å, 4 Cs at 3.04–3.09 Å

## Cs2Ni3S4 polymorphs (±7 meV/atom)

1) P6_3/mmc, 219.5 Å³ per formula unit, relative energy 3 meV/atom; a = 5.828 Å, c = 14.924 Å
   Cs (0.333, 0.667, 0.913): 7 S at 3.51–3.60 Å
   Ni (0.166, 0.834, 0.250): 4 S at 2.21 Å
   S (0.333, 0.667, 0.346): 3 Ni at 2.21 Å, 4 Cs at 3.51–3.60 Å
   S (0.000, 0.000, 0.654): 3 Ni at 2.21 Å, 3 Cs at 3.51 Å
2) Fmmm, 212.5 Å³ per formula unit, relative energy 0 meV/atom; a = 5.920 Å, b = 10.011 Å, c = 14.342 Å
   Cs (0.000, 0.500, 0.834): 8 S at 3.46–3.75 Å
   Ni (0.000, 0.000, 0.000): 4 S at 2.21 Å
   Ni (0.250, 0.250, 0.500): 4 S at 2.22 Å
   S (0.500, 0.832, 0.600): 3 Ni at 2.21 Å, 4 Cs at 3.46–3.75 Å

## Cs2PdCl4 polymorphs (±5 kJ/mol)

1) P4/mmm, 249.1 Å³ per formula unit, energy above the lowest 0.0 kJ/mol; a = 7.395 Å, c = 4.555 Å
   Cs (0.500, 0.000, 0.500): 8 Cl at 3.48 Å
   Pd (0.500, 0.500, 0.000): 4 Cl at 2.31 Å
   Cl (0.721, 0.721, 0.000): 1 Pd at 2.31 Å, 4 Cs at 3.48 Å
2) Cmcm, 249.5 Å³ per formula unit, energy above the lowest 0.0 kJ/mol; a = 10.470 Å, b = 10.470 Å, c = 9.105 Å
   Cs (0.251, 0.250, 0.250): 8 Cl at 3.48 Å
   Pd (0.000, 0.500, 0.000): 4 Cl at 2.31 Å
   Cl (0.500, 0.779, 0.498): 1 Pd at 2.31 Å, 4 Cs at 3.48 Å
   Cl (0.221, 0.500, 0.000): 1 Pd at 2.31 Å, 4 Cs at 3.48 Å